## Lowest-energy products of mixtures of solids, 0 K (calculated, from a machine-learned potential)

ReSe2 + CaSe: no products of lower energy found

Nb2O5 + Ta2O5: no products of lower energy found

TcCl4 + BCl3: no products of lower energy found

OsTe2 + Na2Te: no products of lower energy found

LuI3 + BaI2: no products of lower energy found

11 SrO + 11 Fe2O3 → 5 Sr2Fe2O5 + SrFe12O19
Formation energies (eV): SrO -6.1477; Fe2O3 -8.6051; Sr2Fe2O5 -21.9389; SrFe12O19 -58.4518.
ΔE = 5×(-21.9389) + 1×(-58.4518) − 11×(-6.1477) − 11×(-8.6051) ≈ -5.87 ± 0.7 eV

TiI4 + 4 Li → Ti + 4 LiI
Formation energies (eV): TiI4 -4.02; Li 0.00; Ti 0.00; LiI -2.82.
ΔE = 1×(0.00) + 4×(-2.82) − 1×(-4.02) − 4×(0.00) = -7.26 ± 0.18 eV

RbCl + CaCl2 → RbCaCl3
Formation energies (eV): RbCl -4.52; CaCl2 -8.30; RbCaCl3 -13.02.
ΔE = 1×(-13.02) − 1×(-4.52) − 1×(-8.30) = -0.20 ± 0.04 eV

TmCl3 + SrCl2: no products of lower energy found

11 PdS2 + 11 Zr → 2 Pd4S + ZrPd3 + 10 ZrS2
Formation energies (eV): PdS2 -0.977; Zr 0.000; Pd4S -1.072; ZrPd3 -3.537; ZrS2 -5.228.
ΔE = 2×(-1.072) + 1×(-3.537) + 10×(-5.228) − 11×(-0.977) − 11×(0.000) ≈ -47.21 ± 1.4 eV

EuBr2 + ZrBr4: no products of lower energy found
IrCl3 + CCl4: no products of lower energy found
5 AuF3 + 2 LaF3 → La2Au5F21   -104 ± 20 kJ/mol
3 TiO2 + 4 Tm → 3 Ti + 2 Tm2O3   -955 ± 20 kJ/mol
WBr6 + AlBr3: no products of lower energy found
CoO + V2O5 → CoV2O6   -60 ± 14 kJ/mol